Crystal structures of TmCrO3 (computed, from a machine-learned potential, ±0.8 kcal/mol)

a) Pnma, 53.4 Å³ per formula unit, relative energy 0.0 kcal/mol; a = 5.512 Å, b = 7.474 Å, c = 5.181 Å
   Tm (0.071, 0.750, 0.520): 9 O at 2.19–3.14 Å
   Cr (0.000, 0.500, 0.000): 6 O at 1.97–1.99 Å
   O (0.459, 0.750, 0.386): 2 Cr at 1.97 Å, 3 Tm at 2.19–3.14 Å
   O (0.304, 0.558, 0.810): 2 Cr at 1.98 Å, 3 Tm at 2.24–2.64 Å

b) Pm, 56.7 Å³ per formula unit, relative energy 33.9 kcal/mol; a = 3.835 Å, b = 3.777 Å, c = 3.918 Å, β = 93.1 °
   Tm (0.059, 0.500, 0.894): 11 O at 2.22–3.18 Å
   Cr (0.496, 0.000, 0.500): 6 O at 1.90–2.02 Å
   O (0.993, 0.000, 0.539): 2 Cr at 1.90–1.94 Å, 4 Tm at 2.35–3.18 Å
   O (0.447, 0.000, 0.012): 2 Cr at 1.91–2.02 Å, 4 Tm at 2.43–3.07 Å
   O (0.505, 0.500, 0.555): 2 Cr at 1.90 Å, 3 Tm at 2.22–3.02 Å